# Crystal structures (computed, ±0.7 kcal/mol per atom)

### MnO2
Space group Pnnm (No. 58), 6 atoms in the conventional cell
Cell: a = 4.352 Å, b = 4.424 Å, c = 2.862 Å
Mn ×2 at 0.5000 0.0000 0.0000; neighbours 6 O at 1.87–1.90 Å
O ×4 at 0.2959 0.1855 0.5000; neighbours 3 Mn at 1.87–1.90 Å
Volume 27.6 Å³ per formula unit, formation energy -127 kcal/mol

### Mn2O5
Space group Pmc2_1 (No. 26), 14 atoms in the conventional cell
Cell: a = 3.030 Å, b = 7.620 Å, c = 8.278 Å
Mn ×2 at 0.0000 0.4269 0.3618; neighbours 4 O at 1.58–1.77 Å
Mn ×2 at 0.0000 0.1275 0.6244; neighbours 4 O at 1.57–1.77 Å
O ×2 at 0.5000 0.5458 0.3527; neighbours 2 Mn at 1.77 Å
O ×2 at 0.5000 0.0410 0.5477; neighbours 2 Mn at 1.77 Å
O ×2 at 0.0000 0.8705 0.3136; neighbours 1 Mn at 1.57 Å
O ×2 at 0.0000 0.7315 0.7390; neighbours 1 Mn at 1.58 Å
O ×2 at 0.0000 0.3482 0.5610; neighbours 2 Mn at 1.75 Å
Volume 95.6 Å³ per formula unit, formation energy -185 kcal/mol

### MnO4
Space group P2_1/m (No. 11), 10 atoms in the conventional cell
Cell: a = 4.940 Å, b = 6.229 Å, c = 5.298 Å, β = 111.92 °
Mn ×2 at 0.1328 0.7500 0.3227; neighbours 4 O at 1.59–1.65 Å
O ×4 at 0.7315 0.0394 0.7515; neighbours 1 Mn at 1.59 Å
O ×2 at 0.1701 0.7500 0.6463; neighbours 1 Mn at 1.65 Å
O ×2 at 0.2258 0.2500 0.8210; neighbours 1 Mn at 1.65 Å
Volume 75.6 Å³ per formula unit, formation energy -56 kcal/mol

### Mn2O3
Space group Pna2_1 (No. 33), 40 atoms in the conventional cell
Cell: a = 5.238 Å, b = 8.618 Å, c = 9.241 Å
Mn ×4 at 0.6880 0.6655 0.8674; neighbours 6 O at 1.89–2.30 Å
Mn ×4 at 0.7301 0.3552 0.0465; neighbours 4 O at 1.93–2.01 Å
Mn ×4 at 0.6886 0.0106 0.8681; neighbours 6 O at 1.78–2.02 Å
Mn ×4 at 0.6667 0.3439 0.6474; neighbours 6 O at 1.93–2.41 Å
O ×4 at 0.4916 0.5266 0.9904; neighbours 4 Mn at 1.94–2.01 Å
O ×4 at 0.5660 0.8338 0.9945; neighbours 5 Mn at 1.97–2.41 Å
O ×4 at 0.5872 0.1543 0.9942; neighbours 3 Mn at 1.78–1.95 Å
O ×4 at 0.6645 0.6614 0.2396; neighbours 3 Mn at 1.92–2.00 Å
O ×4 at 0.6361 0.9996 0.2788; neighbours 3 Mn at 1.89–2.08 Å
O ×4 at 0.6677 0.3344 0.2605; neighbours 4 Mn at 1.91–2.11 Å
Volume 52.1 Å³ per formula unit, formation energy -225 kcal/mol

### MnO
Space group Fm-3m (No. 225), 8 atoms in the conventional cell
Cell: a = 4.422 Å
Mn ×4 at 0.5000 0.5000 0.5000; neighbours 6 O at 2.21 Å
O ×4 at 0.5000 0.0000 0.5000; neighbours 6 Mn at 2.21 Å
Volume 21.6 Å³ per formula unit, formation energy -94 kcal/mol
Same arrangement of atoms: MgSn, VN, AgCl, KN

### Mn15O32
Space group C2 (No. 5), 94 atoms in the conventional cell
Cell: a = 11.292 Å, b = 11.305 Å, c = 9.768 Å, β = 125.28 °
Mn ×4 at 0.7601 0.9976 0.0014; neighbours 6 O at 1.73–2.00 Å, 2 Mn at 2.73–2.78 Å
Mn ×2 at 0.0000 0.5008 0.0000; neighbours 6 O at 1.88–1.91 Å, 2 Mn at 2.80 Å
Mn ×4 at 0.7511 0.8736 0.2492; neighbours 6 O at 1.88–1.92 Å, 2 Mn at 2.82 Å
Mn ×4 at 0.7490 0.3745 0.2504; neighbours 6 O at 1.89 Å, 2 Mn at 2.78 Å
Mn ×4 at 0.7494 0.1235 0.2490; neighbours 6 O at 1.88–1.92 Å, 1 Mn at 2.80 Å
Mn ×4 at 0.7391 0.6199 0.2393; neighbours 6 O at 1.73–1.99 Å, 2 Mn at 2.73–2.78 Å
Mn ×4 at 0.7491 0.7486 0.4976; neighbours 6 O at 1.89–1.91 Å, 1 Mn at 2.82 Å
Mn ×2 at 0.0000 0.7484 0.5000; neighbours 6 O at 1.89–1.91 Å, 2 Mn at 2.82 Å
Mn ×2 at 0.5000 0.7490 0.5000; neighbours 6 O at 1.90 Å
O ×4 at 0.6331 0.8900 0.0124; neighbours 3 Mn at 1.90–1.93 Å
O ×4 at 0.6314 0.1109 0.0145; neighbours 3 Mn at 1.88–2.00 Å
O ×4 at 0.6576 0.6267 0.0198; neighbours 2 Mn at 1.78–1.81 Å
O ×4 at 0.6425 0.3861 0.0137; neighbours 2 Mn at 1.73–1.90 Å
O ×4 at 0.8582 0.9998 0.2385; neighbours 3 Mn at 1.90 Å
O ×4 at 0.6437 0.5048 0.2508; neighbours 2 Mn at 1.73–1.89 Å
O ×4 at 0.6322 0.9995 0.2377; neighbours 3 Mn at 1.89–1.92 Å
O ×4 at 0.8542 0.4989 0.2365; neighbours 3 Mn at 1.90 Å
O ×4 at 0.3677 0.7500 0.2627; neighbours 3 Mn at 1.90 Å
O ×4 at 0.1442 0.7498 0.2638; neighbours 3 Mn at 1.89–1.91 Å
O ×4 at 0.8691 0.7500 0.2643; neighbours 3 Mn at 1.88–1.99 Å
O ×4 at 0.6416 0.7495 0.2589; neighbours 3 Mn at 1.91 Å
O ×4 at 0.8668 0.6377 0.4829; neighbours 3 Mn at 1.89–1.95 Å
O ×4 at 0.3693 0.6373 0.4884; neighbours 3 Mn at 1.90–1.92 Å
O ×4 at 0.8675 0.8611 0.4864; neighbours 3 Mn at 1.89–1.91 Å
O ×4 at 0.3687 0.8613 0.4877; neighbours 3 Mn at 1.90 Å
Volume 509.0 Å³ per formula unit, formation energy -1726 kcal/mol


# Crystal structures (±0.03 eV/atom)

### MnO
Space group F-43m (No. 216), 8 atoms in the conventional cell
Cell: a = 4.749 Å
Mn ×4 at 0.2500 0.7500 0.2500; neighbours 4 O at 2.06 Å
O ×4 at 0.0000 0.5000 0.5000; neighbours 4 Mn at 2.06 Å
Volume 26.8 Å³ per formula unit, formation energy -1.984 eV/atom
Same arrangement of atoms: BeS, GaSb, CdS, MgS

---

### Mn2O3
Space group P4_12_12 (No. 92), 160 atoms in the conventional cell
Cell: a = 8.232 Å, c = 25.945 Å
Mn ×8 at 0.9878 0.2492 0.4539; neighbours 4 O at 1.99–2.06 Å
Mn ×8 at 0.9890 0.2522 0.1260; neighbours 4 O at 2.00–2.07 Å
Mn ×8 at 0.9926 0.2304 0.7921; neighbours 4 O at 1.99–2.04 Å
Mn ×8 at 0.1267 0.8709 0.0821; neighbours 6 O at 1.83–2.03 Å
Mn ×4 at 0.1326 0.8674 0.7500; neighbours 6 O at 1.86–1.98 Å
Mn ×4 at 0.1291 0.1291 0.0000; neighbours 6 O at 1.92–2.19 Å
Mn ×8 at 0.1215 0.6186 0.5005; neighbours 6 O at 1.84–1.98 Å
Mn ×8 at 0.1248 0.6226 0.1626; neighbours 6 O at 1.89–2.18 Å
Mn ×8 at 0.1256 0.6189 0.8296; neighbours 6 O at 1.85–1.98 Å
O ×8 at 0.1164 0.6416 0.0788; neighbours 4 Mn at 1.89–2.18 Å
O ×8 at 0.1124 0.6354 0.4246; neighbours 4 Mn at 1.96–2.07 Å
O ×8 at 0.1147 0.6276 0.7535; neighbours 4 Mn at 1.92–2.06 Å
O ×8 at 0.1046 0.3892 0.3213; neighbours 3 Mn at 1.84–2.02 Å
O ×8 at 0.1046 0.3925 0.6510; neighbours 3 Mn at 1.86–1.99 Å
O ×8 at 0.1177 0.3621 0.9960; neighbours 4 Mn at 1.92–2.17 Å
O ×8 at 0.1470 0.8902 0.0043; neighbours 4 Mn at 1.94–2.06 Å
O ×8 at 0.1509 0.8588 0.3470; neighbours 3 Mn at 1.85–1.99 Å
O ×8 at 0.1577 0.8563 0.6771; neighbours 3 Mn at 1.85–2.00 Å
O ×8 at 0.0950 0.1446 0.5781; neighbours 3 Mn at 1.83–1.99 Å
O ×8 at 0.0930 0.1494 0.2470; neighbours 3 Mn at 1.86–1.99 Å
O ×8 at 0.1011 0.1358 0.9163; neighbours 4 Mn at 1.90–2.19 Å
Volume 54.9 Å³ per formula unit, formation energy -1.977 eV/atom
Same arrangement of atoms: Fe2O3